# Crystal structures (calculated, ±0.05 eV per atom)

### Gd3AlN
Space group Cm (No. 8), 10 atoms in the conventional cell
Cell: a = 9.186 Å, b = 4.857 Å, c = 6.074 Å, β = 93.37 °
Gd ×2 at 0.5212 0.5000 0.0486; neighbours 1 N at 2.28 Å
Gd ×2 at 0.7095 0.0000 0.4230; neighbours 1 N at 2.34 Å
Gd ×2 at 0.3618 0.0000 0.7383; neighbours 2 N at 2.43 Å
Al ×2 at 0.5364 0.5000 0.5545; neighbours 1 N at 1.93 Å
N ×2 at 0.3711 0.5000 0.7356; neighbours 1 Al at 1.93 Å, 4 Gd at 2.28–2.43 Å
Volume 135.2 Å³ per formula unit, formation energy -1.55 eV per formula unit

### GdNiAl2
Space group Cmcm (No. 63), 16 atoms in the conventional cell
Cell: a = 4.052 Å, b = 10.276 Å, c = 6.884 Å
Gd ×4 at 0.5000 0.0601 0.2500; neighbours 5 Ni at 2.84–3.80 Å, 10 Al at 3.09–3.31 Å, 4 Gd at 3.66–4.05 Å
Al ×8 at 0.0000 0.1593 0.9447; neighbours 3 Ni at 2.46–2.50 Å, 3 Al at 2.68–2.86 Å, 5 Gd at 3.09–3.31 Å
Ni ×4 at 0.0000 0.2834 0.2500; neighbours 6 Al at 2.46–2.50 Å, 5 Gd at 2.84–3.80 Å
Volume 71.7 Å³ per formula unit, formation energy -2.56 eV per formula unit

### GdNiAl
Space group P-62m (No. 189), 9 atoms in the conventional cell
Cell: a = 6.985 Å, c = 3.918 Å
Gd ×3 at 0.4180 0.4180 0.5000; neighbours 5 Ni at 2.87–2.92 Å, 6 Al at 3.13–3.20 Å, 6 Gd at 3.63–3.92 Å
Al ×3 at 0.7673 0.7673 0.0000; neighbours 4 Ni at 2.55–2.75 Å, 2 Al at 2.82 Å, 6 Gd at 3.13–3.20 Å
Ni ×1 at 0.0000 0.0000 0.5000; neighbours 6 Al at 2.55 Å, 3 Gd at 2.92 Å
Ni ×2 at 0.6667 0.3333 0.0000; neighbours 3 Al at 2.75 Å, 6 Gd at 2.87 Å
Volume 55.1 Å³ per formula unit, formation energy -1.74 eV per formula unit

### GdNi3Al9
Space group R32 (No. 155), 78 atoms in the conventional cell
Cell: a = 7.262 Å, c = 27.369 Å
Gd ×6 at 0.0000 0.0000 0.1669; neighbours 11 Al at 2.98–3.16 Å, 6 Ni at 3.28 Å, 3 Gd at 4.19 Å
Al ×6 at 0.0000 0.0000 0.0515; neighbours 3 Ni at 2.56 Å, 7 Al at 2.75–2.82 Å, 1 Gd at 3.16 Å
Al ×9 at 0.5409 0.8743 0.1667; neighbours 2 Ni at 2.44 Å, 6 Al at 2.61–2.81 Å, 2 Gd at 2.98 Å
Al ×9 at 0.3328 0.3333 0.3333; neighbours 2 Ni at 2.32 Å, 6 Al at 2.79–2.82 Å
Al ×18 at 0.0044 0.3378 0.0983; neighbours 3 Ni at 2.44–2.46 Å, 5 Al at 2.69–2.81 Å, 2 Gd at 3.07 Å
Al ×6 at 0.3333 0.6667 0.0528; neighbours 3 Ni at 2.62 Å, 7 Al at 2.69–2.84 Å
Al ×6 at 0.6667 0.3333 0.0510; neighbours 3 Ni at 2.57 Å, 7 Al at 2.76–2.84 Å, 1 Gd at 3.16 Å
Ni ×18 at 0.9937 0.6666 0.2486; neighbours 8 Al at 2.32–2.62 Å, 2 Gd at 3.28 Å
Volume 208.3 Å³ per formula unit, formation energy -6.93 eV per formula unit